# Relaxed crystal structures (computed, ±0.03 eV per atom)

Sr3LaMn2Ti2O12
Space group Cm (No. 8), 40 atoms in the conventional cell
Cell: a = 9.555 Å, b = 5.421 Å, c = 9.529 Å, β = 110.34 °
Sr ×2 at 0.2483 0.0000 0.7487; neighbours 12 O at 2.58–2.92 Å
Sr ×2 at 0.9992 0.0000 0.9973; neighbours 12 O at 2.59–3.07 Å
Sr ×2 at 0.7508 0.0000 0.2509; neighbours 12 O at 2.51–2.89 Å
La ×2 at 0.0050 0.5000 0.5058; neighbours 12 O at 2.46–2.94 Å
Ti ×2 at 0.1262 0.5000 0.8778; neighbours 6 O at 1.91–1.99 Å
Ti ×2 at 0.8800 0.5000 0.1296; neighbours 6 O at 1.87–2.00 Å
Mn ×2 at 0.1262 0.0000 0.3743; neighbours 6 O at 1.90–2.11 Å
Mn ×2 at 0.8718 0.0000 0.6234; neighbours 6 O at 1.85–1.96 Å
O ×2 at 0.9725 0.0000 0.4885; neighbours 2 Mn at 1.85–2.11 Å, 2 Sr at 2.51–2.92 Å, 2 La at 2.73 Å
O ×2 at 0.2595 0.5000 0.7609; neighbours 1 Mn at 1.96 Å, 1 Ti at 1.96 Å, 3 Sr at 2.59–2.71 Å, 1 La at 2.78 Å
O ×2 at 0.4877 0.0000 0.9831; neighbours 2 Ti at 1.92–2.00 Å, 4 Sr at 2.58–2.89 Å
O ×2 at 0.7863 0.5000 0.2728; neighbours 1 Ti at 1.87 Å, 1 Mn at 2.07 Å, 1 La at 2.46 Å, 3 Sr at 2.73–3.07 Å
O ×4 at 0.0140 0.2471 0.2416; neighbours 1 Mn at 1.90 Å, 1 Ti at 1.93 Å, 3 Sr at 2.62–2.88 Å, 1 La at 2.89 Å
O ×4 at 0.2352 0.7463 0.5114; neighbours 2 Mn at 1.91–1.93 Å, 2 La at 2.56–2.94 Å, 2 Sr at 2.61–2.87 Å
O ×4 at 0.0018 0.7492 0.7346; neighbours 1 Mn at 1.90 Å, 1 Ti at 1.99 Å, 1 La at 2.57 Å, 3 Sr at 2.68–2.86 Å
O ×4 at 0.7428 0.7490 0.0059; neighbours 2 Ti at 1.91–1.96 Å, 4 Sr at 2.67–2.83 Å
Volume 231.4 Å³ per formula unit, formation energy −62.60 eV per formula unit

---

LiCrPO5
Space group Pna2_1 (No. 33), 64 atoms in the conventional cell
Cell: a = 12.478 Å, b = 6.135 Å, c = 10.413 Å
Li ×4 at 0.6009 0.0084 0.0280; neighbours 4 O at 1.87–2.17 Å
Li ×4 at 0.5232 0.4013 0.7112; neighbours 3 O at 1.98–2.17 Å
Cr ×4 at 0.6353 0.0187 0.5247; neighbours 6 O at 1.62–2.13 Å
Cr ×4 at 0.7420 0.2734 0.2642; neighbours 6 O at 1.89–1.99 Å
P ×4 at 0.5065 0.8334 0.7743; neighbours 4 O at 1.53–1.55 Å
P ×4 at 0.6885 0.5225 0.5227; neighbours 4 O at 1.52 Å
O ×4 at 0.5031 0.0481 0.4032; neighbours 1 P at 1.53 Å, 1 Li at 1.87 Å, 1 Cr at 2.09 Å
O ×4 at 0.5103 0.0032 0.6638; neighbours 1 P at 1.55 Å, 1 Li at 1.98 Å, 1 Cr at 2.13 Å
O ×4 at 0.5853 0.3314 0.2514; neighbours 1 P at 1.55 Å, 1 Cr at 1.99 Å, 1 Li at 2.17 Å
O ×4 at 0.6065 0.6863 0.7747; neighbours 1 P at 1.54 Å, 1 Cr at 1.97 Å, 1 Li at 2.14 Å
O ×4 at 0.6139 0.7175 0.5028; neighbours 1 P at 1.53 Å, 1 Cr at 1.88 Å
O ×4 at 0.6138 0.3340 0.5597; neighbours 1 P at 1.53 Å, 1 Li at 1.98 Å, 1 Cr at 1.99 Å
O ×4 at 0.7240 0.9975 0.6468; neighbours 2 Cr at 1.69–1.89 Å
O ×4 at 0.7094 0.0611 0.3990; neighbours 2 Cr at 1.62–1.96 Å
O ×4 at 0.7273 0.0641 0.1278; neighbours 1 P at 1.54 Å, 1 Li at 1.92 Å, 1 Cr at 1.92 Å
O ×4 at 0.7414 0.9760 0.9061; neighbours 1 P at 1.52 Å, 1 Cr at 1.94 Å, 1 Li at 2.17 Å
Volume 99.6 Å³ per formula unit, formation energy −18.75 eV per formula unit

---

NdEuFeHfO6
Space group F-43m (No. 216), 40 atoms in the conventional cell
Cell: a = 7.974 Å
Nd ×4 at 0.5000 0.0000 0.0000; neighbours 12 O at 2.82 Å
Eu ×4 at 0.5000 0.5000 0.0000; neighbours 12 O at 2.82 Å
Hf ×4 at 0.2500 0.7500 0.2500; neighbours 6 O at 2.03 Å
Fe ×4 at 0.7500 0.7500 0.2500; neighbours 6 O at 1.96 Å
O ×24 at 0.4959 0.7500 0.7500; neighbours 1 Fe at 1.96 Å, 1 Hf at 2.03 Å, 2 Nd at 2.82 Å, 2 Eu at 2.82 Å
Volume 126.8 Å³ per formula unit, formation energy −31.06 eV per formula unit

---

Mn2Fe3TiP6O24
Space group P1 (No. 1), 36 atoms in the conventional cell
Cell: a = 8.332 Å, b = 8.364 Å, c = 8.513 Å, α = 119.32 °, β = 90.94 °, γ = 118.77 °
Ti ×1 at 0.1413 0.7081 0.8533; neighbours 6 O at 1.84–2.05 Å
Mn ×1 at 0.9980 0.0028 0.0028; neighbours 6 O at 2.13–2.26 Å
Mn ×1 at 0.4984 0.0015 0.5008; neighbours 6 O at 2.00–2.20 Å
Fe ×1 at 0.8582 0.2928 0.1479; neighbours 6 O at 1.88–2.10 Å
Fe ×1 at 0.6422 0.7023 0.3486; neighbours 6 O at 1.90–2.17 Å
Fe ×1 at 0.3580 0.2972 0.6504; neighbours 6 O at 1.90–2.13 Å
P ×1 at 0.4589 0.1985 0.2499; neighbours 4 O at 1.50–1.57 Å
P ×1 at 0.0512 0.7914 0.5398; neighbours 4 O at 1.50–1.57 Å
P ×1 at 0.7508 0.5054 0.9581; neighbours 4 O at 1.50–1.55 Å
P ×1 at 0.2515 0.4938 0.0427; neighbours 4 O at 1.51–1.54 Å
P ×1 at 0.9482 0.2065 0.4602; neighbours 4 O at 1.51–1.56 Å
P ×1 at 0.5415 0.7986 0.7466; neighbours 4 O at 1.51–1.56 Å
O ×1 at 0.6896 0.6314 0.1132; neighbours 1 P at 1.51 Å, 1 Fe at 1.90 Å
O ×1 at 0.4959 0.4204 0.3140; neighbours 1 P at 1.51 Å, 1 Fe at 1.92 Å
O ×1 at 0.0927 0.3208 0.0658; neighbours 1 P at 1.53 Å, 1 Fe at 2.03 Å, 1 Mn at 2.13 Å
O ×1 at 0.8920 0.8178 0.4971; neighbours 1 P at 1.51 Å, 1 Fe at 1.91 Å
O ×1 at 0.1789 0.6010 0.9839; neighbours 1 P at 1.54 Å, 1 Ti at 1.84 Å
O ×1 at 0.4121 0.6862 0.2361; neighbours 1 P at 1.53 Å, 1 Fe at 2.04 Å, 1 Mn at 2.20 Å
O ×1 at 0.9318 0.1646 0.2632; neighbours 1 P at 1.53 Å, 1 Fe at 2.03 Å, 1 Mn at 2.21 Å
O ×1 at 0.7464 0.0414 0.4550; neighbours 1 P at 1.56 Å, 1 Mn at 2.01 Å, 1 Fe at 2.17 Å
O ×1 at 0.6126 0.1691 0.1792; neighbours 1 P at 1.50 Å, 1 Fe at 1.89 Å
O ×1 at 0.5399 0.8326 0.5817; neighbours 1 P at 1.56 Å, 1 Mn at 2.00 Å, 1 Fe at 2.16 Å
O ×1 at 0.2565 0.0183 0.0956; neighbours 1 P at 1.54 Å, 1 Ti at 2.05 Å, 1 Mn at 2.20 Å
O ×1 at 0.0115 0.5696 0.3907; neighbours 1 P at 1.50 Å, 1 Fe at 1.91 Å
O ×1 at 0.9978 0.4367 0.6172; neighbours 1 P at 1.54 Å, 1 Ti at 1.86 Å
O ×1 at 0.7397 0.9741 0.9009; neighbours 1 P at 1.52 Å, 1 Fe at 2.10 Å, 1 Mn at 2.16 Å
O ×1 at 0.4534 0.1668 0.4175; neighbours 1 P at 1.57 Å, 1 Mn at 2.00 Å, 1 Fe at 2.13 Å
O ×1 at 0.3805 0.8187 0.8180; neighbours 1 P at 1.53 Å, 1 Ti at 1.85 Å
O ×1 at 0.2538 0.9658 0.5515; neighbours 1 P at 1.57 Å, 1 Mn at 2.00 Å, 1 Fe at 2.13 Å
O ×1 at 0.0724 0.8376 0.7411; neighbours 1 P at 1.55 Å, 1 Ti at 2.00 Å, 1 Mn at 2.26 Å
O ×1 at 0.5891 0.3199 0.7634; neighbours 1 P at 1.54 Å, 1 Fe at 2.02 Å, 1 Mn at 2.20 Å
O ×1 at 0.8252 0.3993 0.0088; neighbours 1 P at 1.50 Å, 1 Fe at 1.88 Å
O ×1 at 0.1043 0.1800 0.5095; neighbours 1 P at 1.51 Å, 1 Fe at 1.91 Å
O ×1 at 0.9095 0.6791 0.9305; neighbours 1 P at 1.55 Å, 1 Ti at 1.99 Å, 1 Mn at 2.16 Å
O ×1 at 0.4980 0.5730 0.6752; neighbours 1 P at 1.51 Å, 1 Fe at 1.91 Å
O ×1 at 0.3184 0.3769 0.8896; neighbours 1 P at 1.51 Å, 1 Fe at 1.90 Å
Volume 428.1 Å³ per formula unit, formation energy −85.82 eV per formula unit


# Relaxed crystal structure (±0.03 eV/atom)

K2VCPO7
Space group P2_1/c (No. 14), 48 atoms in the conventional cell
Cell: a = 9.556 Å, b = 6.646 Å, c = 11.018 Å, β = 91.14 °
K ×4 at 0.7537 0.5083 0.1359; neighbours 8 O at 2.53–3.42 Å
K ×4 at 0.7854 0.5445 0.6058; neighbours 6 O at 2.52–3.18 Å
V ×4 at 0.6342 0.2480 0.8914; neighbours 6 O at 1.95–2.10 Å
P ×4 at 0.5629 0.7468 0.3651; neighbours 4 O at 1.53–1.55 Å
C ×4 at 0.8882 0.2185 0.3616; neighbours 3 O at 1.23–1.31 Å
O ×4 at 0.9852 0.7026 0.1563; neighbours 1 C at 1.23 Å, 2 K at 2.57–2.60 Å
O ×4 at 0.8325 0.2471 0.4671; neighbours 1 C at 1.30 Å, 1 V at 2.05 Å, 2 K at 2.54–2.64 Å
O ×4 at 0.7918 0.2109 0.2753; neighbours 1 C at 1.31 Å, 1 V at 2.01 Å, 2 K at 2.52 Å
O ×4 at 0.5687 0.2135 0.0581; neighbours 1 P at 1.55 Å, 1 V at 1.97 Å, 2 K at 2.73–2.76 Å
O ×4 at 0.5177 0.7662 0.2295; neighbours 1 P at 1.55 Å, 1 V at 1.95 Å, 3 K at 3.03–3.42 Å
O ×4 at 0.6356 0.9394 0.4076; neighbours 1 P at 1.53 Å, 1 V at 2.08 Å, 1 K at 2.76 Å
O ×4 at 0.6607 0.9350 0.8790; neighbours 1 P at 1.53 Å, 1 V at 2.10 Å, 2 K at 2.75–2.86 Å
Volume 174.9 Å³ per formula unit, formation energy -2.308 eV/atom